# Polymorphs of Li4CrO5 (computed, machine-learned potential, ±7 meV/atom)

A) P-1, 84.1 Å³ per formula unit, energy above the lowest 12 meV/atom; a = 4.924 Å, b = 8.694 Å, c = 8.750 Å, α = 113.3 °, β = 96.7 °, γ = 96.4 °
   Li: 6 O at 1.90–2.27 Å
   Cr: 5 O at 1.67–1.84 Å
   O: 1 Cr at 1.67–1.84 Å, 4 to 5 Li at 1.90–2.27 Å

B) P-1, 83.0 Å³ per formula unit, energy above the lowest 18 meV/atom; a = 4.916 Å, b = 5.057 Å, c = 7.455 Å, α = 105.7 °, β = 103.2 °, γ = 102.4 °
   Li: 6 O at 1.92–2.27 Å
   Cr: 6 O at 1.68–2.54 Å
   O: 1 to 2 Cr at 1.68–2.54 Å, 4 to 5 Li at 1.92–2.27 Å

C) C2/c, 93.7 Å³ per formula unit, energy above the lowest 0 meV/atom; a = 8.570 Å, b = 5.722 Å, c = 7.719 Å, β = 97.9 °
   Li: 5 O at 1.92–2.06 Å
   Cr: 5 O at 1.72–1.81 Å
   O: 1 Cr at 1.72–1.81 Å, 4 Li at 1.92–2.06 Å

# Crystal structures (±0.03 eV/atom)

### Li5Cr4O8
Space group Cmc2_1 (No. 36), 68 atoms in the conventional cell
Cell: a = 5.778 Å, b = 10.271 Å, c = 9.732 Å
Li ×8 at 0.7167 0.1069 0.0619; neighbours 5 O at 1.93–2.32 Å
Li ×4 at 0.5000 0.3005 0.0519; neighbours 5 O at 1.92–2.29 Å
Li ×4 at 0.5000 0.1837 0.2767; neighbours 6 O at 2.04–2.15 Å
Li ×4 at 0.5000 0.4922 0.9868; neighbours 4 O at 1.80–1.84 Å
Cr ×4 at 0.5000 0.1610 0.5279; neighbours 6 O at 2.06–2.34 Å
Cr ×8 at 0.2529 0.0702 0.7858; neighbours 6 O at 1.98–2.03 Å
Cr ×4 at 0.0000 0.1813 0.2859; neighbours 6 O at 2.00–2.02 Å
O ×4 at 0.0000 0.0154 0.1744; neighbours 3 Li at 1.84–2.18 Å, 3 Cr at 2.02 Å
O ×8 at 0.7602 0.0926 0.4024; neighbours 3 Li at 1.83–2.29 Å, 3 Cr at 2.01–2.06 Å
O ×4 at 0.0000 0.4890 0.6732; neighbours 3 Li at 1.93–2.04 Å, 3 Cr at 1.98–2.26 Å
O ×8 at 0.7377 0.2325 0.6671; neighbours 3 Li at 1.92–2.04 Å, 3 Cr at 2.00–2.06 Å
O ×4 at 0.5000 0.1569 0.9015; neighbours 3 Cr at 2.01–2.02 Å, 3 Li at 2.07 Å
O ×4 at 0.0000 0.1468 0.8990; neighbours 4 Li at 1.80–2.32 Å, 3 Cr at 1.99–2.34 Å
Volume 144.4 Å³ per formula unit, formation energy -2.214 eV/atom

---

### Li2CrO4
Space group P1 (No. 1), 14 atoms in the conventional cell
Cell: a = 5.151 Å, b = 5.177 Å, c = 7.688 Å, α = 71.98 °, β = 80.00 °, γ = 63.63 °
Li ×1 at 0.3428 0.2963 0.1962; neighbours 4 O at 1.90–2.00 Å
Li ×1 at 0.6888 0.7257 0.6100; neighbours 4 O at 1.91–1.98 Å
Li ×1 at 0.1398 0.0107 0.5205; neighbours 4 O at 1.91–2.05 Å
Li ×1 at 0.1906 0.9173 0.9677; neighbours 4 O at 1.90–2.06 Å
Cr ×1 at 0.7036 0.6765 0.2230; neighbours 4 O at 1.62–1.68 Å
Cr ×1 at 0.3315 0.3338 0.7467; neighbours 4 O at 1.62–1.68 Å
O ×1 at 0.8454 0.8623 0.0576; neighbours 1 Cr at 1.62 Å, 1 Li at 1.90 Å
O ×1 at 0.4745 0.6046 0.1398; neighbours 1 Cr at 1.66 Å, 2 Li at 1.90–1.94 Å
O ×1 at 0.9607 0.3676 0.3323; neighbours 1 Cr at 1.64 Å, 2 Li at 1.91–2.00 Å
O ×1 at 0.5212 0.8928 0.3663; neighbours 1 Cr at 1.68 Å, 3 Li at 1.97–2.05 Å
O ×1 at 0.3445 0.0272 0.7063; neighbours 1 Cr at 1.68 Å, 3 Li at 1.96–2.03 Å
O ×1 at 0.0859 0.6447 0.6234; neighbours 1 Cr at 1.66 Å, 2 Li at 1.91–1.94 Å
O ×1 at 0.6450 0.3478 0.7053; neighbours 1 Cr at 1.62 Å, 1 Li at 1.97 Å
O ×1 at 0.2348 0.2948 0.9652; neighbours 1 Cr at 1.64 Å, 2 Li at 1.95–2.06 Å
Volume 87.3 Å³ per formula unit, formation energy -2.029 eV/atom

---

### Li8Cr2O9
Space group P-1 (No. 2), 76 atoms in the conventional cell
Cell: a = 5.651 Å, b = 8.569 Å, c = 14.518 Å, α = 87.34 °, β = 78.93 °, γ = 70.92 °
Li ×2 at 0.8919 0.8861 0.0330; neighbours 5 O at 1.95–2.08 Å
Li ×2 at 0.1740 0.3727 0.0549; neighbours 6 O at 1.92–2.28 Å
Li ×2 at 0.6651 0.3736 0.0450; neighbours 6 O at 1.98–2.12 Å
Li ×2 at 0.4412 0.8731 0.0435; neighbours 5 O at 1.97–2.03 Å
Li ×2 at 0.2678 0.5907 0.1577; neighbours 5 O at 1.89–2.15 Å
Li ×2 at 0.9731 0.1596 0.1526; neighbours 5 O at 1.95–2.07 Å
Li ×2 at 0.5884 0.3815 0.2360; neighbours 5 O at 1.90–2.15 Å
Li ×2 at 0.0493 0.3707 0.2400; neighbours 5 O at 1.93–2.05 Å
Li ×2 at 0.7938 0.8802 0.2486; neighbours 5 O at 1.93–2.09 Å
Li ×2 at 0.3245 0.8952 0.2482; neighbours 5 O at 1.92–2.17 Å
Li ×2 at 0.1231 0.6593 0.3418; neighbours 5 O at 1.98–2.10 Å
Li ×2 at 0.3957 0.1112 0.3503; neighbours 5 O at 1.98–2.02 Å
Li ×2 at 0.4818 0.3708 0.4616; neighbours 5 O at 1.97–2.10 Å
Li ×2 at 0.7034 0.8836 0.4604; neighbours 6 O at 1.98–2.26 Å
Li ×2 at 0.9312 0.3810 0.4767; neighbours 5 O at 1.95–2.43 Å
Li ×2 at 0.7977 0.1186 0.5476; neighbours 6 O at 1.98–2.21 Å
Cr ×2 at 0.4986 0.1370 0.1459; neighbours 6 O at 1.76–2.17 Å
Cr ×2 at 0.7570 0.6270 0.1360; neighbours 6 O at 1.69–2.07 Å
Cr ×2 at 0.8957 0.1298 0.3601; neighbours 6 O at 1.73–2.40 Å
Cr ×2 at 0.6220 0.6587 0.3494; neighbours 5 O at 1.65–1.89 Å
O ×2 at 0.7719 0.1246 0.0548; neighbours 1 Cr at 1.81 Å, 5 Li at 1.95–2.07 Å
O ×2 at 0.3022 0.1149 0.0690; neighbours 1 Cr at 1.77 Å, 5 Li at 1.95–2.10 Å
O ×2 at 0.0272 0.6375 0.0658; neighbours 1 Cr at 1.69 Å, 5 Li at 2.02–2.28 Å
O ×2 at 0.5446 0.6314 0.0607; neighbours 1 Cr at 1.76 Å, 5 Li at 1.98–2.12 Å
O ×2 at 0.3772 0.3577 0.1506; neighbours 1 Cr at 1.79 Å, 5 Li at 1.89–2.04 Å
O ×2 at 0.8566 0.4031 0.1401; neighbours 1 Cr at 1.82 Å, 5 Li at 1.90–1.98 Å
O ×2 at 0.6205 0.8691 0.1476; neighbours 4 Li at 1.93–2.07 Å, 2 Cr at 1.97–2.17 Å
O ×2 at 0.6645 0.1192 0.2392; neighbours 2 Cr at 1.76–2.40 Å, 4 Li at 1.94–2.15 Å
O ×2 at 0.1860 0.1321 0.2526; neighbours 4 Li at 1.92–2.02 Å, 2 Cr at 2.04–2.12 Å
O ×2 at 0.9129 0.6230 0.2530; neighbours 2 Cr at 1.89–2.05 Å, 4 Li at 2.01–2.15 Å
O ×2 at 0.4713 0.6274 0.2494; neighbours 2 Cr at 1.89–2.07 Å, 4 Li at 2.00–2.17 Å
O ×2 at 0.9994 0.9138 0.3378; neighbours 1 Cr at 1.77 Å, 5 Li at 1.98–2.26 Å
O ×2 at 0.7659 0.3382 0.3406; neighbours 1 Cr at 1.73 Å, 4 Li at 1.93–2.43 Å
O ×2 at 0.5201 0.8622 0.3541; neighbours 1 Cr at 1.65 Å, 5 Li at 2.00–2.06 Å
O ×2 at 0.6093 0.1262 0.4436; neighbours 1 Cr at 1.83 Å, 5 Li at 1.99–2.05 Å
O ×2 at 0.3682 0.6117 0.4289; neighbours 1 Cr at 1.80 Å, 5 Li at 1.95–2.21 Å
O ×2 at 0.0749 0.1380 0.4461; neighbours 1 Cr at 1.77 Å, 5 Li at 1.98–2.08 Å
O ×2 at 0.8318 0.6100 0.4348; neighbours 1 Cr at 1.82 Å, 5 Li at 1.96–2.24 Å
Volume 163.0 Å³ per formula unit, formation energy -2.084 eV/atom

---

### Li2Cr4O13
Space group P2_1/c (No. 14), 76 atoms in the conventional cell
Cell: a = 8.535 Å, b = 8.921 Å, c = 14.238 Å, β = 104.06 °
Li ×4 at 0.5468 0.0032 0.1984; neighbours 6 O at 2.03–2.41 Å
Li ×4 at 0.9167 0.9986 0.2162; neighbours 6 O at 2.03–2.17 Å
Cr ×4 at 0.6354 0.7780 0.4462; neighbours 4 O at 1.59–1.76 Å
Cr ×4 at 0.7171 0.6809 0.1709; neighbours 4 O at 1.60–1.82 Å
Cr ×4 at 0.7829 0.2581 0.3488; neighbours 4 O at 1.60–1.84 Å
Cr ×4 at 0.0125 0.7609 0.4397; neighbours 4 O at 1.58–1.76 Å
O ×4 at 0.5094 0.6430 0.4304; neighbours 1 Cr at 1.59 Å, 1 Li at 2.17 Å
O ×4 at 0.5964 0.8855 0.3549; neighbours 1 Cr at 1.59 Å, 1 Li at 2.41 Å
O ×4 at 0.6230 0.3418 0.3618; neighbours 1 Cr at 1.61 Å, 1 Li at 2.08 Å
O ×4 at 0.6129 0.6122 0.2405; neighbours 1 Cr at 1.60 Å, 1 Li at 2.03 Å
O ×4 at 0.6325 0.6177 0.0473; neighbours 2 Cr at 1.72–1.82 Å
O ×4 at 0.7196 0.8637 0.1736; neighbours 1 Cr at 1.63 Å, 2 Li at 2.03 Å
O ×4 at 0.7420 0.1362 0.2612; neighbours 1 Cr at 1.63 Å, 2 Li at 2.06–2.15 Å
O ×4 at 0.8283 0.6979 0.4607; neighbours 2 Cr at 1.76 Å
O ×4 at 0.8742 0.1517 0.4597; neighbours 2 Cr at 1.71–1.84 Å
O ×4 at 0.9140 0.3787 0.3337; neighbours 1 Cr at 1.60 Å, 1 Li at 2.06 Å
O ×4 at 0.8993 0.6214 0.2029; neighbours 1 Cr at 1.60 Å, 1 Li at 2.03 Å
O ×4 at 0.8942 0.1187 0.0869; neighbours 1 Cr at 1.59 Å, 1 Li at 2.10 Å
O ×4 at 0.9736 0.8752 0.3520; neighbours 1 Cr at 1.58 Å, 1 Li at 2.17 Å
Volume 262.9 Å³ per formula unit, formation energy -1.729 eV/atom